Crystal structure (computed, from a machine-learned potential, ±0.03 eV per atom)

Zr63S128
Space group P-3m1 (No. 164), 191 atoms in the conventional cell
Cell: a = 14.603 Å, c = 23.110 Å
Zr ×12 at 0.7502 0.7500 0.2488; neighbours 6 S at 2.55 Å
Zr ×6 at 0.7500 0.7500 0.5000; neighbours 6 S at 2.56 Å
Zr ×6 at 0.7506 0.7506 0.0000; neighbours 6 S at 2.50–2.57 Å
Zr ×6 at 0.7500 0.2500 0.2494; neighbours 6 S at 2.55 Å
Zr ×6 at 0.7500 0.2500 0.5001; neighbours 6 S at 2.56 Å
Zr ×6 at 0.7500 0.2500 0.7516; neighbours 6 S at 2.55 Å
Zr ×6 at 0.7501 0.2499 0.9999; neighbours 6 S at 2.55 Å
Zr ×2 at 0.0000 0.0000 0.2486; neighbours 6 S at 2.56 Å
Zr ×1 at 0.0000 0.0000 0.5000; neighbours 6 S at 2.56 Å
Zr ×6 at 0.9999 0.5000 0.2493; neighbours 6 S at 2.55 Å
Zr ×3 at 0.0000 0.5000 0.5000; neighbours 6 S at 2.56 Å
Zr ×3 at 0.0000 0.5000 0.0000; neighbours 6 S at 2.55 Å
S ×6 at 0.8335 0.9168 0.3113; neighbours 3 Zr at 2.56 Å
S ×6 at 0.8333 0.9167 0.5626; neighbours 3 Zr at 2.56 Å
S ×6 at 0.8334 0.9167 0.8141; neighbours 3 Zr at 2.56 Å
S ×6 at 0.8412 0.9206 0.0555; neighbours 2 Zr at 2.50 Å
S ×6 at 0.8337 0.1663 0.3116; neighbours 3 Zr at 2.56 Å
S ×6 at 0.8334 0.1666 0.5626; neighbours 3 Zr at 2.56 Å
S ×6 at 0.8337 0.1663 0.8141; neighbours 3 Zr at 2.56 Å
S ×6 at 0.8328 0.1672 0.0629; neighbours 3 Zr at 2.55–2.57 Å
S ×6 at 0.8336 0.4168 0.3121; neighbours 3 Zr at 2.56 Å
S ×6 at 0.8334 0.4167 0.5627; neighbours 3 Zr at 2.56 Å
S ×6 at 0.8338 0.4169 0.8136; neighbours 3 Zr at 2.55 Å
S ×6 at 0.8335 0.4168 0.0626; neighbours 3 Zr at 2.55 Å
S ×12 at 0.0837 0.4165 0.3114; neighbours 3 Zr at 2.56 Å
S ×12 at 0.0834 0.4167 0.5625; neighbours 3 Zr at 2.56 Å
S ×12 at 0.0837 0.4170 0.8132; neighbours 3 Zr at 2.55 Å
S ×12 at 0.0840 0.4175 0.0628; neighbours 3 Zr at 2.55–2.57 Å
S ×2 at 0.3333 0.6667 0.3110; neighbours 3 Zr at 2.56 Å
S ×2 at 0.3333 0.6667 0.5624; neighbours 3 Zr at 2.56 Å
S ×2 at 0.3333 0.6667 0.8129; neighbours 3 Zr at 2.55 Å
S ×2 at 0.3333 0.6667 0.0624; neighbours 3 Zr at 2.56 Å
Volume 4267.7 Å³ per formula unit, formation energy -324.03 eV per formula unit